## Crystal structure (computed, ±0.03 eV per atom)

### CaF2
Space group Fm-3m (No. 225), 12 atoms in the conventional cell
Cell: a = 5.428 Å
Ca ×4 at 0.0000 0.0000 0.5000; neighbours 8 F at 2.35 Å
F ×8 at 0.2500 0.2500 0.7500; neighbours 4 Ca at 2.35 Å
Volume 40.0 Å³ per formula unit, formation energy -12.78 eV per formula unit
Same arrangement of atoms: TiH2, NiS2, MgH2, Na2S